Crystal structures (calculated, ±1.2 kcal/mol per atom)

### Er2Cu2Cd
Space group P4/mbm (No. 127), 10 atoms in the conventional cell
Cell: a = 7.431 Å, c = 3.661 Å
Er ×4 at 0.6737 0.1737 0.5000; neighbours 6 Cu at 2.83–2.88 Å, 4 Cd at 3.30 Å, 7 Er at 3.65–3.89 Å
Cd ×2 at 0.0000 0.0000 0.0000; neighbours 4 Cu at 2.96 Å, 8 Er at 3.30 Å
Cu ×4 at 0.1208 0.6208 0.0000; neighbours 1 Cu at 2.54 Å, 6 Er at 2.83–2.88 Å, 2 Cd at 2.96 Å
Volume 101.1 Å³ per formula unit, formation energy -37 kcal/mol
Same arrangement of atoms: MgY2Cu2, MgLa2Ni2, U2Co2Sn, Pr2Au2Cd

### Nd3Ti4O12
Space group Pm (No. 6), 19 atoms in the conventional cell
Cell: a = 5.394 Å, b = 7.720 Å, c = 5.446 Å, β = 90.29 °
Nd ×1 at 0.2495 0.0000 0.7812; neighbours 12 O at 2.36–3.08 Å
Nd ×1 at 0.7583 0.0000 0.2926; neighbours 12 O at 2.35–3.31 Å
Nd ×1 at 0.2598 0.5000 0.7042; neighbours 12 O at 2.38–3.33 Å
Ti ×2 at 0.7524 0.7418 0.7594; neighbours 6 O at 1.90–2.03 Å
Ti ×2 at 0.2564 0.7404 0.2463; neighbours 6 O at 1.89–2.04 Å
O ×2 at 0.0329 0.7873 0.5345; neighbours 2 Ti at 1.98–2.02 Å, 3 Nd at 2.42–2.69 Å
O ×2 at 0.4460 0.2761 0.9439; neighbours 2 Ti at 1.94 Å, 3 Nd at 2.38–3.31 Å
O ×2 at 0.5253 0.7270 0.4726; neighbours 2 Ti at 1.90–1.98 Å, 3 Nd at 2.59–3.08 Å
O ×1 at 0.8209 0.5000 0.7673; neighbours 2 Ti at 1.90 Å, 2 Nd at 2.39–3.04 Å
O ×1 at 0.1941 0.5000 0.2579; neighbours 2 Ti at 1.89 Å, 2 Nd at 2.45–3.04 Å
O ×2 at 0.9694 0.8043 0.0277; neighbours 2 Ti at 1.93–2.01 Å, 3 Nd at 2.38–3.33 Å
O ×1 at 0.6843 0.0000 0.7357; neighbours 2 Ti at 2.03 Å, 4 Nd at 2.36–3.06 Å
O ×1 at 0.3272 0.0000 0.2331; neighbours 2 Ti at 2.04 Å, 4 Nd at 2.35–3.09 Å
Volume 226.8 Å³ per formula unit, formation energy -1542 kcal/mol

### Ag2ZnGeO4
Space group Pc (No. 7), 16 atoms in the conventional cell
Cell: a = 5.490 Å, b = 5.594 Å, c = 8.936 Å, β = 127.47 °
Zn ×2 at 0.9994 0.3109 0.4989; neighbours 4 O at 1.94–1.96 Å
Ag ×2 at 0.4997 0.6951 0.4981; neighbours 4 O at 2.31–2.41 Å
Ag ×2 at 0.7413 0.8027 0.2483; neighbours 4 O at 2.32–2.46 Å
Ge ×2 at 0.2516 0.1872 0.2496; neighbours 4 O at 1.75 Å
O ×2 at 0.5981 0.7941 0.7810; neighbours 1 Ge at 1.75 Å, 1 Zn at 1.94 Å, 2 Ag at 2.31–2.46 Å
O ×2 at 0.3020 0.2954 0.4505; neighbours 1 Ge at 1.75 Å, 1 Zn at 1.96 Å, 2 Ag at 2.32–2.41 Å
O ×2 at 0.1343 0.1122 0.7164; neighbours 1 Ge at 1.75 Å, 1 Zn at 1.95 Å, 2 Ag at 2.32–2.39 Å
O ×2 at 0.9715 0.6469 0.5492; neighbours 1 Ge at 1.76 Å, 1 Zn at 1.96 Å, 2 Ag at 2.33–2.36 Å
Volume 108.9 Å³ per formula unit, formation energy -236 kcal/mol

### LaCeNiPt
Space group Amm2 (No. 38), 8 atoms in the conventional cell
Cell: a = 4.372 Å, b = 3.901 Å, c = 10.945 Å
La ×2 at 0.5000 0.0000 0.1382; neighbours 4 Ni at 3.00 Å, 3 Pt at 3.06–3.10 Å, 6 Ce at 3.71–3.84 Å, 4 La at 3.90–4.37 Å
Ce ×2 at 0.0000 0.5000 0.3647; neighbours 4 Pt at 2.99 Å, 3 Ni at 3.05–3.12 Å, 6 La at 3.71–3.84 Å, 4 Ce at 3.90–4.37 Å
Ni ×2 at 0.0000 0.5000 0.0795; neighbours 2 Pt at 2.81 Å, 4 La at 3.00 Å, 3 Ce at 3.05–3.12 Å
Pt ×2 at 0.5000 0.0000 0.4176; neighbours 2 Ni at 2.81 Å, 4 Ce at 2.99 Å, 3 La at 3.06–3.10 Å
Volume 93.3 Å³ per formula unit, formation energy -66 kcal/mol

### MoSe2Cl12
Space group Fdd2 (No. 43), 120 atoms in the conventional cell
Cell: a = 11.368 Å, b = 12.494 Å, c = 21.261 Å
Mo ×8 at 0.7500 0.2500 0.6246; neighbours 6 Cl at 2.36–2.41 Å
Se ×16 at 0.2589 0.0291 0.7062; neighbours 3 Cl at 2.14–2.17 Å
Cl ×16 at 0.6279 0.1704 0.5482; neighbours 1 Mo at 2.36 Å
Cl ×16 at 0.8714 0.3239 0.7042; neighbours 1 Mo at 2.37 Å
Cl ×16 at 0.6188 0.6593 0.8733; neighbours 1 Mo at 2.41 Å
Cl ×16 at 0.6306 0.9065 0.7805; neighbours 1 Se at 2.17 Å
Cl ×16 at 0.6158 0.1655 0.8789; neighbours 1 Se at 2.16 Å
Cl ×16 at 0.1296 0.1540 0.7029; neighbours 1 Se at 2.14 Å
Volume 377.5 Å³ per formula unit, formation energy -207 kcal/mol

### MgCuP
Space group Pnma (No. 62), 12 atoms in the conventional cell
Cell: a = 6.492 Å, b = 3.816 Å, c = 7.123 Å
Mg ×4 at 0.4669 0.2500 0.1810; neighbours 5 P at 2.58–2.75 Å, 6 Cu at 2.77–3.15 Å, 4 Mg at 3.24–3.39 Å
Cu ×4 at 0.1266 0.7500 0.0611; neighbours 4 P at 2.40–2.47 Å, 2 Cu at 2.66 Å, 6 Mg at 2.77–3.15 Å
P ×4 at 0.2482 0.2500 0.8781; neighbours 4 Cu at 2.40–2.47 Å, 5 Mg at 2.58–2.75 Å
Volume 44.1 Å³ per formula unit, formation energy -37 kcal/mol